## Relaxed crystal structures (computed, from a machine-learned potential, ±5 kJ/mol per atom)

### TaCoTe2
Space group P2_1/c (No. 14), 16 atoms in the conventional cell
Cell: a = 8.095 Å, b = 6.249 Å, c = 7.778 Å, β = 116.08 °
Ta ×4 at 0.5172 0.0227 0.3111; neighbours 4 Co at 2.62–2.90 Å, 6 Te at 2.79–3.64 Å, 3 Ta at 3.08–3.24 Å
Co ×4 at 0.3908 0.1501 0.9416; neighbours 1 Co at 2.46 Å, 4 Te at 2.52–2.65 Å, 4 Ta at 2.62–2.90 Å
Te ×4 at 0.2664 0.7457 0.3530; neighbours 2 Co at 2.59–2.65 Å, 4 Ta at 2.79–3.64 Å
Te ×4 at 0.8182 0.7494 0.9077; neighbours 2 Co at 2.52–2.57 Å, 2 Ta at 2.79–2.87 Å
Volume 88.3 Å³ per formula unit, formation energy −158 kJ/mol

---

### Yb3SiO
Space group Imma (No. 74), 20 atoms in the conventional cell
Cell: a = 6.623 Å, b = 9.372 Å, c = 6.698 Å
Yb ×4 at 0.0000 0.2500 0.5652; neighbours 2 O at 2.38 Å, 3 Si at 2.94–3.34 Å
Yb ×8 at 0.2500 0.4657 0.2500; neighbours 2 O at 2.38 Å, 4 Si at 3.09–3.57 Å
Si ×4 at 0.5000 0.2500 0.4959; neighbours 11 Yb at 2.94–3.57 Å
O ×4 at 0.5000 0.5000 0.0000; neighbours 6 Yb at 2.38 Å
Volume 103.9 Å³ per formula unit, formation energy −730 kJ/mol

---

### Ba9Rh8O27
Space group P1 (No. 1), 88 atoms in the conventional cell
Cell: a = 9.948 Å, b = 9.953 Å, c = 14.635 Å, α = 96.40 °, β = 96.70 °, γ = 119.94 °
Ba: neighbours 12 O at 2.67–3.28 Å
Rh: neighbours 6 O at 1.84–2.09 Å, 0 to 2 Rh at 2.48–2.53 Å
O: neighbours 1 to 2 Rh at 1.84–2.09 Å, 4 Ba at 2.67–3.28 Å
Volume 611.2 Å³ per formula unit, formation energy −7538 kJ/mol

---

### Li4Co2MnO7
Space group C2/m (No. 12), 56 atoms in the conventional cell
Cell: a = 32.336 Å, b = 2.812 Å, c = 4.939 Å, β = 91.97 °
Li ×4 at 0.9295 0.5000 0.6471; neighbours 6 O at 1.95–2.16 Å
Li ×4 at 0.8563 0.0000 0.7764; neighbours 6 O at 2.03–2.11 Å
Li ×4 at 0.7855 0.5000 0.9277; neighbours 6 O at 2.08 Å
Li ×2 at 0.5000 0.5000 0.5000; neighbours 6 O at 2.12–2.16 Å
Li ×2 at 0.5000 0.0000 0.0000; neighbours 6 O at 2.03 Å
Mn ×4 at 0.9298 0.0000 0.1335; neighbours 6 O at 1.77–2.01 Å, 2 Mn at 2.81 Å
Co ×4 at 0.8562 0.5000 0.2830; neighbours 6 O at 1.91 Å
Co ×4 at 0.7853 0.0000 0.4268; neighbours 6 O at 1.91 Å
O ×4 at 0.9597 0.5000 0.3058; neighbours 2 Mn at 1.89 Å, 4 Li at 1.98–2.12 Å
O ×4 at 0.8894 0.0000 0.4336; neighbours 2 Co at 1.91 Å, 1 Mn at 2.01 Å, 3 Li at 2.03–2.16 Å
O ×4 at 0.8192 0.5000 0.5757; neighbours 3 Co at 1.91 Å, 3 Li at 2.08 Å
O ×4 at 0.7486 0.0000 0.7219; neighbours 3 Co at 1.91 Å, 3 Li at 2.08 Å
O ×4 at 0.6778 0.5000 0.8681; neighbours 3 Co at 1.91 Å, 3 Li at 2.08–2.10 Å
O ×4 at 0.5398 0.5000 0.1580; neighbours 1 Mn at 1.77 Å, 5 Li at 1.95–2.16 Å
O ×4 at 0.6067 0.0000 0.0101; neighbours 1 Co at 1.91 Å, 2 Mn at 1.95 Å, 3 Li at 2.09–2.11 Å
Volume 112.2 Å³ per formula unit, formation energy −2612 kJ/mol

---

### Er5C2Br9
Space group P2_1/c (No. 14), 64 atoms in the conventional cell
Cell: a = 9.670 Å, b = 16.116 Å, c = 13.090 Å, β = 121.17 °
Er ×4 at 0.2807 0.8136 0.4470; neighbours 1 C at 2.17 Å, 5 Br at 2.71–2.95 Å
Er ×4 at 0.5020 0.9431 0.7633; neighbours 1 C at 2.17 Å, 5 Br at 2.71–2.92 Å
Er ×4 at 0.8633 0.4426 0.3122; neighbours 2 C at 2.44–2.47 Å, 5 Br at 2.68–2.97 Å
Er ×4 at 0.3359 0.4560 0.9624; neighbours 4 C at 2.50–2.59 Å, 4 Br at 2.83–3.35 Å
Er ×4 at 0.5099 0.3377 0.2215; neighbours 2 C at 2.43–2.47 Å, 5 Br at 2.68–3.03 Å
C ×4 at 0.6274 0.4103 0.1175; neighbours 1 C at 1.45 Å, 5 Er at 2.17–2.59 Å
C ×4 at 0.4264 0.9714 0.3296; neighbours 1 C at 1.45 Å, 5 Er at 2.17–2.59 Å
Br ×4 at 0.8083 0.3168 0.4398; neighbours 3 Er at 2.84–2.95 Å
Br ×4 at 0.4055 0.4314 0.3504; neighbours 2 Er at 2.71–2.81 Å
Br ×4 at 0.9771 0.5667 0.2395; neighbours 2 Er at 2.68–2.83 Å
Br ×4 at 0.2102 0.3228 0.0311; neighbours 2 Er at 2.68–2.83 Å
Br ×4 at 0.6018 0.3090 0.6414; neighbours 3 Er at 2.81–2.92 Å
Br ×4 at 0.4141 0.1993 0.3290; neighbours 4 Er at 2.90–3.35 Å
Br ×4 at 0.0154 0.1818 0.7544; neighbours 2 Er at 2.71–2.81 Å
Br ×4 at 0.1822 0.0587 0.0388; neighbours 3 Er at 2.80–2.97 Å
Br ×4 at 0.8112 0.0666 0.4428; neighbours 3 Er at 2.82–2.93 Å
Volume 436.3 Å³ per formula unit, formation energy −2775 kJ/mol

---

### V7O6F9
Space group Aea2 (No. 41), 176 atoms in the conventional cell
Cell: a = 9.675 Å, b = 35.049 Å, c = 4.977 Å
V ×8 at 0.6010 0.0362 0.2783; neighbours 3 F at 1.93–2.17 Å, 4 O at 2.02–2.06 Å
V ×8 at 0.6015 0.4642 0.2799; neighbours 3 F at 1.94–2.14 Å, 4 O at 2.01–2.07 Å
V ×8 at 0.6028 0.1745 0.2659; neighbours 3 O at 1.94–2.11 Å, 4 F at 2.03–2.24 Å
V ×8 at 0.6073 0.3264 0.2949; neighbours 3 O at 1.95–2.12 Å, 4 F at 1.95–2.20 Å
V ×8 at 0.6056 0.2459 0.7093; neighbours 5 F at 1.94–2.14 Å, 2 O at 2.01–2.09 Å
V ×8 at 0.6003 0.1056 0.7062; neighbours 4 O at 1.99–2.06 Å, 3 F at 2.00–2.20 Å
V ×8 at 0.6014 0.3951 0.7095; neighbours 4 O at 1.96–2.12 Å, 3 F at 2.02–2.12 Å
O ×8 at 0.5153 0.2145 0.9987; neighbours 4 V at 2.01–2.12 Å
O ×8 at 0.5217 0.0715 0.9864; neighbours 4 V at 1.99–2.06 Å
O ×8 at 0.5225 0.4282 0.9888; neighbours 4 V at 1.96–2.07 Å
O ×8 at 0.5210 0.1415 0.9956; neighbours 4 V at 1.94–2.06 Å
O ×8 at 0.5196 0.3561 0.9941; neighbours 4 V at 1.96–2.12 Å
O ×4 at 0.5000 0.0000 0.5308; neighbours 4 V at 2.02–2.04 Å
O ×4 at 0.5000 0.0000 0.0327; neighbours 4 V at 2.02 Å
F ×8 at 0.7475 0.0013 0.8321; neighbours 2 V at 1.93 Å
F ×8 at 0.7231 0.0631 0.5868; neighbours 3 V at 2.00–2.17 Å
F ×8 at 0.7214 0.4395 0.5969; neighbours 3 V at 2.02–2.14 Å
F ×8 at 0.7194 0.1284 0.3645; neighbours 3 V at 2.03–2.20 Å
F ×8 at 0.7145 0.3763 0.3703; neighbours 3 V at 2.06–2.12 Å
F ×8 at 0.7036 0.1929 0.6124; neighbours 3 V at 2.08–2.14 Å
F ×8 at 0.7159 0.3148 0.6255; neighbours 2 V at 1.95–1.99 Å
F ×8 at 0.7132 0.2529 0.3673; neighbours 2 V at 1.94–2.01 Å
F ×8 at 0.5353 0.2853 0.9910; neighbours 4 V at 2.06–2.24 Å
Volume 211.0 Å³ per formula unit, formation energy −5993 kJ/mol

---

### SrRhO3
Space group Pm-3m (No. 221), 5 atoms in the conventional cell
Cell: a = 3.911 Å
Sr ×1 at 0.5000 0.5000 0.5000; neighbours 12 O at 2.77 Å
Rh ×1 at 0.0000 0.0000 0.0000; neighbours 6 O at 1.96 Å
O ×3 at 0.5000 0.0000 0.0000; neighbours 2 Rh at 1.96 Å, 4 Sr at 2.77 Å
Volume 59.8 Å³ per formula unit, formation energy −824 kJ/mol

---

### Mg4RuN4
Space group P-1 (No. 2), 18 atoms in the conventional cell
Cell: a = 5.377 Å, b = 5.399 Å, c = 8.005 Å, α = 74.08 °, β = 87.49 °, γ = 70.75 °
Mg ×2 at 0.2658 0.1623 0.2089; neighbours 4 N at 2.05–2.08 Å
Mg ×2 at 0.2697 0.7330 0.0001; neighbours 4 N at 2.14–2.17 Å
Mg ×2 at 0.2647 0.9458 0.5839; neighbours 5 N at 2.14–2.30 Å
Mg ×2 at 0.7449 0.4764 0.5902; neighbours 5 N at 2.18–2.30 Å
Ru ×2 at 0.2559 0.3724 0.7749; neighbours 4 N at 1.80–2.11 Å
N ×2 at 0.0093 0.7068 0.6154; neighbours 1 Ru at 1.99 Å, 5 Mg at 2.08–2.30 Å
N ×2 at 0.1489 0.1700 0.9641; neighbours 1 Ru at 1.80 Å, 3 Mg at 2.07–2.17 Å
N ×2 at 0.4967 0.6031 0.7946; neighbours 5 Mg at 2.07–2.19 Å, 1 Ru at 2.11 Å
N ×2 at 0.4852 0.7987 0.3768; neighbours 1 Ru at 1.97 Å, 5 Mg at 2.05–2.30 Å
Volume 105.4 Å³ per formula unit, formation energy −347 kJ/mol


## Crystal structures of TiTaO4 (±7 meV/atom)

a) C2/m, 68.1 Å³ per formula unit, energy above the lowest 42 meV/atom; a = 6.558 Å, b = 6.759 Å, c = 3.073 Å, β = 91.4 °
   Ta (0.500, 0.500, 0.500): 6 O at 1.96–2.00 Å
   Ti (0.500, 0.000, 0.000): 6 O at 1.97–2.10 Å
   O (0.500, 0.689, 0.000): 2 Ta at 2.00 Å, 1 Ti at 2.10 Å
   O (0.700, 0.000, 0.488): 1 Ta at 1.96 Å, 2 Ti at 1.97–2.07 Å

b) I4_1md, 67.7 Å³ per formula unit, energy above the lowest 0 meV/atom; a = 6.627 Å, c = 6.161 Å
   Ta (0.000, 0.000, 0.259): 6 O at 1.93–2.02 Å
   Ti (0.500, 0.500, 0.248): 6 O at 1.98–2.10 Å
   O (0.000, 0.702, 0.736): 1 Ta at 1.93 Å, 2 Ti at 1.98–2.10 Å
   O (0.000, 0.698, 0.260): 2 Ta at 2.00–2.02 Å, 1 Ti at 2.08 Å


## XTiTaO6 in Pna2_1 (No. 33): X = La, Ce, Pr and Nd (±3 kJ/mol per atom)

{"compound": "LaTiTaO6", "a (Å)": "10.916", "b (Å)": "5.439", "c (Å)": "7.533", "X–O distance (Å)": "2.46", "energy of formation (kJ/mol)": "-3013"}
{"compound": "CeTiTaO6", "a (Å)": "10.934", "b (Å)": "5.383", "c (Å)": "7.491", "X–O distance (Å)": "2.43", "energy of formation (kJ/mol)": "-3017"}
{"compound": "PrTiTaO6", "a (Å)": "10.941", "b (Å)": "5.351", "c (Å)": "7.471", "X–O distance (Å)": "2.41", "energy of formation (kJ/mol)": "-3004"}
{"compound": "NdTiTaO6", "a (Å)": "10.945", "b (Å)": "5.321", "c (Å)": "7.454", "X–O distance (Å)": "2.39", "energy of formation (kJ/mol)": "-3008"}


## Crystal structures of Na3TiTaSi3O12 (±7 meV/atom)

a) Cc, 247.0 Å³ per formula unit, relative energy 1 meV/atom
   Na: 6 to 8 O at 2.30–3.01 Å
   Ta: 6 O at 1.88–2.05 Å
   Ti: 6 O at 1.81–2.09 Å
   Si: 4 O at 1.59–1.65 Å
   O: 1 Si at 1.59–1.65 Å, 0 to 1 Ti at 1.81–2.09 Å, 0 to 3 Na at 2.30–3.01 Å, 0 to 1 Ta at 1.88–2.05 Å

b) Cc, 247.4 Å³ per formula unit, relative energy 0 meV/atom
   Na: 6 to 8 O at 2.29–2.95 Å
   Ta: 6 O at 1.88–2.04 Å
   Ti: 6 O at 1.84–2.08 Å
   Si: 4 O at 1.59–1.64 Å
   O: 1 Si at 1.59–1.64 Å, 0 to 1 Ti at 1.84–2.08 Å, 0 to 3 Na at 2.29–2.95 Å, 0 to 1 Ta at 1.88–2.04 Å


## Relaxed crystal structure (±1.2 kcal/mol per atom)

### TiTaAl
Space group F-43m (No. 216), 12 atoms in the conventional cell
Cell: a = 6.303 Å
Ta ×4 at 0.0000 0.0000 0.0000; neighbours 4 Al at 2.73 Å, 4 Ti at 2.73 Å
Ti ×4 at 0.2500 0.2500 0.7500; neighbours 4 Ta at 2.73 Å, 6 Al at 3.15 Å
Al ×4 at 0.2500 0.7500 0.7500; neighbours 4 Ta at 2.73 Å, 6 Ti at 3.15 Å
Volume 62.6 Å³ per formula unit, formation energy 63 kcal/mol
Same arrangement of atoms: MgCuSn, KYSn, LiInSi, IrBiTe


## Crystal structures of Ca10AlTi8TaSi10O50 (±12 kcal/mol)

a) P-1, 911.4 Å³ per formula unit, relative energy 0.0 kcal/mol
   Ca: 7 to 8 O at 2.26–3.13 Å
   Ta: 6 O at 1.89–2.03 Å
   Ti: 6 O at 1.75–2.03 Å
   Al: 6 O at 1.82–1.97 Å
   Si: 4 O at 1.62–1.65 Å
   O: 0 to 1 Si at 1.62–1.65 Å, 0 to 2 Ti at 1.75–2.03 Å, 1 to 2 Ca at 2.26–3.13 Å, 0 to 1 Al at 1.82–1.97 Å, 0 to 1 Ta at 1.89–2.03 Å

b) P1, 942.5 Å³ per formula unit, relative energy 269.0 kcal/mol
   Ca: 7 to 9 O at 2.18–3.15 Å
   Ta: 5 O at 1.73–2.05 Å
   Ti: 6 O at 1.73–2.62 Å
   Al: 5 O at 1.76–1.99 Å
   Si: 4 O at 1.58–1.69 Å
   O: 0 to 1 O at 1.51 Å, 0 to 1 Si at 1.58–1.69 Å, 0 to 2 Ti at 1.73–2.62 Å, 1 to 3 Ca at 2.18–3.15 Å, 0 to 1 Al at 1.76–1.99 Å, 0 to 1 Ta at 1.73–2.05 Å


## Crystal structures of Ba3TiTa4O15 (±4 kcal/mol)

a) Pc, 311.6 Å³ per formula unit, energy above the lowest 2.9 kcal/mol; a = 3.974 Å, b = 12.547 Å, c = 12.496 Å, β = 90.2 °
   Ba: 12 to 14 O at 2.72–3.63 Å
   Ta: 6 O at 1.88–2.10 Å
   Ti: 6 O at 1.76–2.22 Å
   O: 0 to 2 Ta at 1.88–2.10 Å, 0 to 2 Ti at 1.76–2.22 Å, 2 to 4 Ba at 2.72–3.63 Å
b) P-42_1m, 310.5 Å³ per formula unit, energy above the lowest 0.0 kcal/mol; a = 12.527 Å, c = 3.957 Å
   Ba: 12 to 15 O at 2.77–3.49 Å
   Ta: 6 O at 1.88–2.07 Å
   Ti: 6 O at 1.73–2.23 Å
   O: 0 to 2 Ta at 1.88–2.07 Å, 0 to 2 Ti at 1.73–2.23 Å, 2 to 4 Ba at 2.77–3.49 Å


## Crystal structures of TiTa2O6 (±7 meV/atom)

A) Cm, 102.1 Å³ per formula unit, energy above the lowest 0 meV/atom; a = 9.008 Å, b = 6.773 Å, c = 7.348 Å, β = 114.4 °
   Ta: 6 O at 1.92–2.16 Å, 0 to 1 Ta at 2.73 Å
   Ti: 6 O at 1.92–2.20 Å, 1 Ti at 2.73 Å
   O: 1 to 3 Ta at 1.92–2.16 Å, 0 to 2 Ti at 1.92–2.20 Å

B) C2/m, 102.7 Å³ per formula unit, energy above the lowest 15 meV/atom; a = 9.048 Å, b = 6.725 Å, c = 7.370 Å, β = 113.6 °
   Ta: 6 O at 1.93–2.08 Å
   Ti: 6 O at 1.98–2.09 Å
   O: 1 to 3 Ta at 1.93–2.08 Å, 0 to 2 Ti at 1.98–2.09 Å


## Crystal structures of Ti3Ta

1) Pm-3m, 70.6 Å³ per formula unit, energy above the lowest 1 meV/atom
   Ta: 12 Ti at 2.92 Å, 6 Ta at 4.13 Å
   Ti: 4 Ta at 2.92 Å, 8 Ti at 2.92 Å

2) I4/mmm, 70.6 Å³ per formula unit, energy above the lowest 0 meV/atom
   Ta: 12 Ti at 2.92 Å, 4 Ta at 4.12 Å
   Ti: 8 Ti at 2.92 Å, 4 Ta at 2.93 Å
   Ti: 4 Ta at 2.92 Å, 8 Ti at 2.93 Å

3) Fm-3m, 69.7 Å³ per formula unit, energy above the lowest 25 meV/atom
   Ta: 14 Ti at 2.83–3.27 Å
   Ti: 10 Ti at 2.83–3.27 Å, 4 Ta at 2.83 Å
   Ti: 8 Ti at 2.83 Å, 6 Ta at 3.27 Å


## Crystal structures of TaVO4 (±4 kJ/mol)

A) Cmmm, 65.9 Å³ per formula unit, energy above the lowest 22.1 kJ/mol; a = 6.502 Å, b = 6.613 Å, c = 3.063 Å
   Ta (0.000, 0.500, 0.000): 6 O at 1.95–2.00 Å
   V (0.500, 0.500, 0.500): 6 O at 2.01–2.03 Å
   O (0.500, 0.806, 0.500): 2 Ta at 2.00 Å, 1 V at 2.03 Å
   O (0.300, 0.500, 0.000): 1 Ta at 1.95 Å, 2 V at 2.01 Å

B) I4_1md, 65.8 Å³ per formula unit, energy above the lowest 0.0 kJ/mol; a = 6.590 Å, c = 6.064 Å
   Ta (0.500, 0.000, 0.260): 6 O at 1.93–2.03 Å
   V (0.000, 0.500, 0.248): 6 O at 1.97–2.04 Å
   O (0.200, 0.000, 0.742): 1 Ta at 1.93 Å, 2 V at 1.97–2.04 Å
   O (0.197, 0.000, 0.254): 2 Ta at 2.00–2.03 Å, 1 V at 2.02 Å